# FeSi2 polymorphs (calculated, ±7 meV/atom)

1) P4/mmm, 37.3 Å³ per formula unit, relative energy 48 meV/atom
   Fe: 8 Si at 2.37 Å, 4 Fe at 2.70 Å
   Si: 1 Si at 2.33 Å, 4 Fe at 2.37 Å

2) Cmce, 37.1 Å³ per formula unit, relative energy 0 meV/atom
   Fe: 8 Si at 2.32–2.42 Å, 2 Fe at 2.96 Å
   Fe: 8 Si at 2.33–2.38 Å, 2 Fe at 2.96 Å
   Si: 4 Fe at 2.32–2.41 Å, 5 Si at 2.45–2.57 Å
   Si: 4 Fe at 2.33–2.42 Å, 5 Si at 2.48–2.57 Å

---

# FeSiN2 polymorphs (±0.6 kcal/mol)

A) P2_1/c, 42.7 Å³ per formula unit, relative energy 13.2 kcal/mol; a = 5.906 Å, b = 6.090 Å, c = 5.222 Å, β = 114.6 °
   Fe (0.353, 0.129, 0.604): 4 N at 1.99–2.31 Å
   Si (0.153, 0.638, 0.494): 4 N at 1.74–1.77 Å, 1 Si at 2.49 Å
   N (0.174, 0.114, 0.167): 2 Si at 1.76 Å, 2 Fe at 1.99–2.08 Å
   N (0.287, 0.666, 0.255): 2 Si at 1.74 Å, 2 Fe at 2.07–2.31 Å

B) Pbca, 42.1 Å³ per formula unit, relative energy 0.0 kcal/mol; a = 5.073 Å, b = 10.109 Å, c = 13.134 Å
   Fe (0.709, 0.470, 0.438): 4 N at 2.00–2.18 Å
   Fe (0.778, 0.761, 0.311): 4 N at 2.02–2.33 Å
   Si (0.670, 0.530, 0.187): 4 N at 1.73 Å
   Si (0.786, 0.785, 0.061): 4 N at 1.73–1.75 Å
   N (0.657, 0.982, 0.295): 2 Si at 1.73 Å, 2 Fe at 2.00–2.33 Å
   N (0.627, 0.772, 0.453): 2 Si at 1.73–1.75 Å, 2 Fe at 2.02–2.18 Å
   N (0.711, 0.951, 0.079): 2 Si at 1.73 Å, 2 Fe at 2.02–2.15 Å
   N (0.679, 0.701, 0.170): 2 Si at 1.74 Å, 2 Fe at 2.02–2.14 Å

---

# FeSiO3 polymorphs (±3 kJ/mol)

1) P-1, 54.7 Å³ per formula unit, relative energy 3.7 kJ/mol; a = 6.591 Å, b = 7.435 Å, c = 20.491 Å, α = 83.8 °, β = 81.6 °, γ = 84.8 °
   Fe: 5 to 6 O at 1.95–2.46 Å
   Si: 4 O at 1.59–1.67 Å
   O: 1 to 2 Si at 1.59–1.67 Å, 0 to 3 Fe at 1.95–2.46 Å
2) P2_1/c, 53.8 Å³ per formula unit, relative energy 0.0 kJ/mol; a = 9.437 Å, b = 9.017 Å, c = 5.200 Å, β = 103.6 °
   Fe: 6 O at 1.98–2.49 Å
   Si: 4 O at 1.60–1.67 Å
   O: 1 to 2 Si at 1.60–1.67 Å, 1 to 3 Fe at 1.98–2.49 Å
3) C2/c, 54.7 Å³ per formula unit, relative energy 3.0 kJ/mol; a = 9.665 Å, b = 9.095 Å, c = 5.247 Å, β = 108.5 °
   Fe: 4 to 6 O at 1.97–2.20 Å
   Si: 4 O at 1.61–1.64 Å
   O: 1 to 2 Si at 1.61–1.64 Å, 0 to 3 Fe at 1.97–2.20 Å
4) C2/c, 52.3 Å³ per formula unit, relative energy 0.8 kJ/mol; a = 9.532 Å, b = 8.996 Å, c = 5.011 Å, β = 103.1 °
   Fe: 6 O at 1.99–2.43 Å
   Si: 4 O at 1.60–1.66 Å
   O: 1 to 2 Si at 1.60–1.66 Å, 1 to 3 Fe at 1.99–2.43 Å
5) Pbca, 53.8 Å³ per formula unit, relative energy 0.1 kJ/mol; a = 5.205 Å, b = 18.355 Å, c = 9.006 Å
   Fe: 6 O at 1.98–2.51 Å
   Si: 4 O at 1.60–1.67 Å
   O: 1 to 2 Si at 1.60–1.67 Å, 1 to 3 Fe at 1.98–2.51 Å

---

# FeSn polymorphs (±1.3 kJ/mol)

a) P6_3/mmc, 36.4 Å³ per formula unit, relative energy 37.2 kJ/mol; a = 4.039 Å, c = 5.150 Å
   Fe (0.000, 0.000, 0.000): 2 Fe at 2.58 Å, 6 Sn at 2.66 Å
   Sn (0.667, 0.333, 0.250): 6 Fe at 2.66 Å, 6 Sn at 3.47 Å
b) P6/mmm, 35.4 Å³ per formula unit, relative energy 0.0 kJ/mol; a = 5.260 Å, c = 4.435 Å
   Fe (0.000, 0.500, 0.000): 6 Sn at 2.63–2.69 Å, 4 Fe at 2.63 Å
   Sn (0.000, 0.000, 0.000): 6 Fe at 2.63 Å
   Sn (0.667, 0.333, 0.500): 6 Fe at 2.69 Å, 3 Sn at 3.04 Å